Polymorphs of ScMn2O5 (calculated, machine-learned potential, ±7 meV/atom)

1) Pbam, 80.0 Å³ per formula unit, energy above the lowest 0 meV/atom; a = 7.004 Å, b = 8.164 Å, c = 5.596 Å
   Sc (0.638, 0.666, 0.000): 8 O at 2.14–2.51 Å
   Mn (0.500, 0.000, 0.251): 6 O at 1.85–1.90 Å, 2 Mn at 2.79–2.81 Å
   Mn (0.587, 0.345, 0.500): 6 O at 1.90–2.67 Å, 1 Mn at 2.81 Å
   O (0.500, 0.500, 0.262): 2 Mn at 1.94 Å, 2 Sc at 2.22 Å
   O (0.625, 0.203, 0.236): 2 Mn at 1.88–1.90 Å, 2 Sc at 2.14–2.51 Å
   O (0.643, 0.915, 0.500): 4 Mn at 1.85–2.67 Å
   O (0.665, 0.932, 0.000): 2 Mn at 1.90 Å, 2 Sc at 2.18–2.36 Å

2) Cmcm, 90.8 Å³ per formula unit, energy above the lowest 77 meV/atom; a = 3.898 Å, b = 9.556 Å, c = 9.750 Å
   Sc (0.500, 0.206, 0.250): 6 O at 2.02–2.17 Å
   Mn (0.500, 0.138, 0.555): 6 O at 1.86–2.05 Å
   O (0.500, 0.047, 0.114): 2 Mn at 1.86 Å, 1 Sc at 2.02 Å
   O (0.500, 0.314, 0.446): 3 Mn at 1.99 Å, 1 Sc at 2.17 Å
   O (0.000, 0.283, 0.250): 2 Mn at 2.05 Å, 2 Sc at 2.08 Å

---

Polymorphs of ScMnO3 (±0.8 kcal/mol)

a) P2_1/c, 51.8 Å³ per formula unit, relative energy 5.7 kcal/mol; a = 5.038 Å, b = 5.357 Å, c = 8.885 Å, β = 120.2 °
   Sc (0.295, 0.074, 0.271): 7 O at 2.05–2.51 Å
   Mn (0.000, 0.500, 0.000): 6 O at 1.90–2.16 Å
   Mn (0.500, 0.000, 0.000): 6 O at 1.88–2.31 Å
   O (0.302, 0.820, 0.097): 2 Mn at 1.88–2.16 Å, 2 Sc at 2.07–2.20 Å
   O (0.079, 0.426, 0.228): 2 Mn at 1.90–2.31 Å, 2 Sc at 2.05–2.11 Å
   O (0.369, 0.312, 0.051): 2 Mn at 1.93–1.96 Å, 3 Sc at 2.16–2.51 Å

b) P6_3cm, 54.5 Å³ per formula unit, relative energy 0.0 kcal/mol; a = 5.819 Å, c = 11.156 Å
   Sc (0.000, 0.000, 0.775): 7 O at 2.12–2.22 Å
   Sc (0.667, 0.333, 0.731): 7 O at 2.15–2.28 Å
   Mn (0.000, 0.667, 0.500): 5 O at 1.87–1.97 Å
   O (0.333, 0.667, 0.526): 3 Mn at 1.96 Å, 1 Sc at 2.28 Å
   O (0.000, 0.000, 0.469): 3 Mn at 1.97 Å, 1 Sc at 2.16 Å
   O (0.000, 0.635, 0.333): 1 Mn at 1.87 Å, 3 Sc at 2.18–2.22 Å
   O (0.000, 0.698, 0.668): 1 Mn at 1.88 Å, 3 Sc at 2.12–2.15 Å

---

Polymorphs of Sc2MnSi (±0.6 kcal/mol)

a) F-43m, 64.3 Å³ per formula unit, energy above the lowest 10.7 kcal/mol; a = 6.361 Å
   Sc (0.250, 0.250, 0.250): 4 Sc at 2.75 Å, 4 Si at 2.75 Å, 6 Mn at 3.18 Å
   Sc (0.500, 0.500, 0.500): 4 Mn at 2.75 Å, 4 Sc at 2.75 Å, 6 Si at 3.18 Å
   Mn (0.250, 0.250, 0.750): 10 Sc at 2.75–3.18 Å, 4 Si at 2.75 Å
   Si (0.000, 0.000, 0.000): 10 Sc at 2.75–3.18 Å, 4 Mn at 2.75 Å
b) Fm-3m, 70.9 Å³ per formula unit, energy above the lowest 0.0 kcal/mol; a = 6.570 Å
   Sc (0.250, 0.250, 0.750): 4 Si at 2.84 Å, 4 Mn at 2.84 Å, 6 Sc at 3.28 Å
   Mn (0.500, 0.000, 0.000): 8 Sc at 2.84 Å
   Si (0.500, 0.000, 0.500): 8 Sc at 2.84 Å